## Crystal structures (calculated, ±1.2 kcal/mol per atom)

### TiMoRe2
Space group Fm-3m (No. 225), 16 atoms in the conventional cell
Cell: a = 6.210 Å
Ti ×4 at 0.0000 0.5000 0.0000; neighbours 8 Re at 2.69 Å, 6 Mo at 3.10 Å
Re ×8 at 0.2500 0.7500 0.2500; neighbours 4 Mo at 2.69 Å, 4 Ti at 2.69 Å, 6 Re at 3.10 Å
Mo ×4 at 0.0000 0.0000 0.0000; neighbours 8 Re at 2.69 Å, 6 Ti at 3.10 Å
Volume 59.9 Å³ per formula unit, formation energy -24 kcal/mol
Same arrangement of atoms: Er2OsCu, NbRu2Ga, WMnTc2, V2RuOs

---

### Co2OF3
Space group P1 (No. 1), 30 atoms in the conventional cell
Cell: a = 4.608 Å, b = 5.576 Å, c = 13.044 Å, α = 79.01 °, β = 89.55 °, γ = 89.74 °
Co ×1 at 0.4757 0.5231 0.0036; neighbours 2 O at 1.76–2.03 Å, 4 F at 2.01–2.06 Å
Co ×1 at 0.5014 0.2994 0.6028; neighbours 4 F at 2.01–2.03 Å, 2 O at 2.05–2.13 Å
Co ×1 at 0.5568 0.6793 0.4007; neighbours 2 O at 1.74–1.98 Å, 4 F at 2.01–2.12 Å
Co ×1 at 0.4632 0.9019 0.7816; neighbours 1 O at 1.75 Å, 5 F at 1.98–2.11 Å
Co ×1 at 0.5036 0.1000 0.2002; neighbours 6 F at 1.95–2.06 Å
Co ×1 at 0.9926 0.7791 0.5946; neighbours 2 O at 1.77–2.00 Å, 4 F at 2.02–2.08 Å
Co ×1 at 0.0108 0.6037 0.1989; neighbours 2 O at 2.00 Å, 4 F at 2.01–2.03 Å
Co ×1 at 0.9611 0.3973 0.8178; neighbours 1 O at 1.74 Å, 5 F at 1.99–2.12 Å
Co ×1 at 0.0042 0.2092 0.4002; neighbours 5 F at 1.99–2.11 Å, 1 O at 2.00 Å
Co ×1 at 0.9941 0.0009 0.9977; neighbours 4 F at 2.01–2.05 Å, 2 O at 2.03–2.12 Å
O ×1 at 0.7859 0.3382 0.9385; neighbours 3 Co at 1.74–2.12 Å
O ×1 at 0.8067 0.5216 0.3374; neighbours 3 Co at 1.74–2.00 Å
O ×1 at 0.7151 0.6183 0.5439; neighbours 3 Co at 1.77–2.05 Å
O ×1 at 0.2922 0.9596 0.6604; neighbours 3 Co at 1.75–2.13 Å
O ×1 at 0.2050 0.6847 0.0576; neighbours 3 Co at 1.76–2.03 Å
F ×1 at 0.7989 0.7114 0.7415; neighbours 3 Co at 1.99–2.08 Å
F ×1 at 0.8020 0.9206 0.1389; neighbours 3 Co at 1.95–2.03 Å
F ×1 at 0.8138 0.1119 0.5424; neighbours 3 Co at 2.02 Å
F ×1 at 0.7046 0.0159 0.3428; neighbours 3 Co at 1.99–2.06 Å
F ×1 at 0.6813 0.8327 0.9264; neighbours 3 Co at 2.05–2.11 Å
F ×1 at 0.7005 0.4216 0.1362; neighbours 3 Co at 2.01–2.04 Å
F ×1 at 0.7020 0.2062 0.7428; neighbours 3 Co at 1.99–2.03 Å
F ×1 at 0.3113 0.7824 0.2666; neighbours 3 Co at 2.01–2.08 Å
F ×1 at 0.3026 0.1887 0.0582; neighbours 3 Co at 2.02–2.05 Å
F ×1 at 0.2947 0.5886 0.8571; neighbours 3 Co at 1.99–2.06 Å
F ×1 at 0.3092 0.3875 0.4624; neighbours 3 Co at 1.99–2.02 Å
F ×1 at 0.1998 0.0923 0.8568; neighbours 3 Co at 1.98–2.04 Å
F ×1 at 0.2190 0.8763 0.4593; neighbours 3 Co at 2.03–2.12 Å
F ×1 at 0.2052 0.2817 0.2595; neighbours 3 Co at 1.95–2.03 Å
F ×1 at 0.1864 0.4658 0.6732; neighbours 3 Co at 2.03–2.12 Å
Volume 65.8 Å³ per formula unit, formation energy -263 kcal/mol

---

### CrBiTeO6
Space group P-31c (No. 163), 18 atoms in the conventional cell
Cell: a = 5.153 Å, c = 9.888 Å
Cr ×2 at 0.3333 0.6667 0.2500; neighbours 6 O at 1.98 Å
Bi ×2 at 0.0000 0.0000 0.5000; neighbours 6 O at 2.37 Å
Te ×2 at 0.6667 0.3333 0.2500; neighbours 6 O at 1.92 Å
O ×12 at 0.3736 0.0083 0.3577; neighbours 1 Te at 1.92 Å, 1 Cr at 1.98 Å, 1 Bi at 2.37 Å
Volume 113.7 Å³ per formula unit, formation energy -325 kcal/mol
Same arrangement of atoms: TmCrTeO6, LiCdCoF6, LiCaAlF6, NdCrTeO6